Lowest-energy products of mixtures of solids, 0 K (computed)

Tl2Te + Be -> 2 Tl + BeTe   -35 ± 15 kJ/mol
Cr2Te3 + Hg: no products of lower energy found


Tl2Te + RuTe2: no products of lower energy found
TlCl3 + EuCl3: no products of lower energy found
SbF3 + CuF2: no products of lower energy found
Nd2S3 + 3 Ba -> 2 Nd + 3 BaS   −2.61 ± 0.3 eV


TlTiPS5 polymorphs (±7 meV/atom)

a) P-1, 185.0 Å³ per formula unit, energy above the lowest 0 meV/atom; a = 6.191 Å, b = 7.012 Å, c = 8.993 Å, α = 106.5 °, β = 97.8 °, γ = 91.5 °
   Ti (0.503, 0.277, 0.002): 6 S at 2.29–2.60 Å
   Tl (0.729, 0.687, 0.452): 7 S at 3.14–3.52 Å
   P (0.278, 0.897, 0.727): 4 S at 1.98–2.08 Å
   S (0.153, 0.692, 0.821): 1 P at 2.05 Å, 1 Ti at 2.44 Å, 1 Tl at 3.24 Å
   S (0.328, 0.544, 0.132): 2 Ti at 2.29 Å, 1 Tl at 3.43 Å
   S (0.395, 0.061, 0.175): 1 P at 2.08 Å, 2 Ti at 2.59 Å, 1 Tl at 3.52 Å
   S (0.157, 0.165, 0.829): 1 P at 2.05 Å, 1 Ti at 2.44 Å, 1 Tl at 3.14 Å
   S (0.770, 0.183, 0.505): 1 P at 1.98 Å, 3 Tl at 3.15–3.37 Å
b) P-1, 189.0 Å³ per formula unit, energy above the lowest 2 meV/atom; a = 6.286 Å, b = 6.983 Å, c = 9.403 Å, α = 111.7 °, β = 99.0 °, γ = 90.1 °
   Ti (0.500, 0.276, 0.000): 6 S at 2.29–2.59 Å
   Tl (0.720, 0.720, 0.442): 8 S at 3.10–3.57 Å
   P (0.273, 0.865, 0.729): 4 S at 1.98–2.08 Å
   S (0.155, 0.678, 0.826): 1 P at 2.05 Å, 1 Ti at 2.44 Å, 1 Tl at 3.18 Å
   S (0.331, 0.564, 0.129): 2 Ti at 2.29 Å, 1 Tl at 3.35 Å
   S (0.401, 0.086, 0.174): 1 P at 2.08 Å, 2 Ti at 2.59 Å, 1 Tl at 3.57 Å
   S (0.155, 0.149, 0.827): 1 P at 2.05 Å, 1 Ti at 2.44 Å, 1 Tl at 3.18 Å
   S (0.778, 0.249, 0.501): 1 P at 1.98 Å, 4 Tl at 3.10–3.54 Å